## Relaxed crystal structures (calculated, ±1.2 kcal/mol per atom)

### CoCr2Se4
Space group P1 (No. 1), 56 atoms in the conventional cell
Cell: a = 3.613 Å, b = 6.687 Å, c = 43.355 Å, α = 89.55 °, β = 89.26 °, γ = 77.07 °
Cr ×1 at 0.4664 0.5009 0.9385
Cr ×1 at 0.6105 0.1240 0.8450
Cr ×1 at 0.9584 0.9990 0.9386
Cr ×1 at 0.9413 0.4808 0.7110
Cr ×1 at 0.2602 0.8409 0.7852
Cr ×1 at 0.0316 0.3609 0.5935
Cr ×1 at 0.3499 0.7216 0.6675
Cr ×1 at 0.3545 0.7223 0.4587
Cr ×1 at 0.6729 0.0828 0.5328
Cr ×1 at 0.4430 0.6034 0.3411
Cr ×1 at 0.7631 0.9632 0.4153
Cr ×1 at 0.7308 0.4273 0.1892
Cr ×1 at 0.0940 0.3183 0.2815
Cr ×1 at 0.3275 0.8888 0.0333
Cr ×1 at 0.2365 0.9373 0.1871
Cr ×1 at 0.7069 0.1052 0.0959
Co ×1 at 0.4269 0.5388 0.8737
Co ×1 at 0.4614 0.4303 0.7596
Co ×1 at 0.8300 0.7710 0.6189
Co ×1 at 0.8744 0.6727 0.5074
Co ×1 at 0.2422 0.0143 0.3666
Co ×1 at 0.2756 0.9023 0.2524
Co ×1 at 0.5288 0.4862 0.0678
Co ×1 at 0.5166 0.4626 0.0024
Se ×1 at 0.4624 0.1843 0.9034
Se ×1 at 0.4634 0.8210 0.9733
Se ×1 at 0.6405 0.1048 0.7868
Se ×1 at 0.9006 0.6830 0.9080
Se ×1 at 0.9818 0.3995 0.8427
Se ×1 at 0.9611 0.4644 0.6529
Se ×1 at 0.9609 0.6115 0.0335
Se ×1 at 0.9018 0.5540 0.7880
Se ×1 at 0.5437 0.2298 0.7160
Se ×1 at 0.0526 0.3476 0.5351
Se ×1 at 0.2350 0.8604 0.8432
Se ×1 at 0.7473 0.9730 0.6623
Se ×1 at 0.3900 0.6459 0.5910
Se ×1 at 0.3738 0.7070 0.4003
Se ×1 at 0.3305 0.7372 0.7259
Se ×1 at 0.3145 0.7978 0.5353
Se ×1 at 0.9572 0.4709 0.4639
Se ×1 at 0.4684 0.5824 0.2831
Se ×1 at 0.6519 0.0960 0.5911
Se ×1 at 0.1608 0.2142 0.4103
Se ×1 at 0.8019 0.8905 0.3381
Se ×1 at 0.0785 0.3763 0.1016
Se ×1 at 0.7435 0.9793 0.4734
Se ×1 at 0.7218 0.0416 0.2837
Se ×1 at 0.7948 0.7550 0.2188
Se ×1 at 0.0332 0.3157 0.9687
Se ×1 at 0.0625 0.3397 0.3396
Se ×1 at 0.3255 0.8429 0.0909
Se ×1 at 0.1949 0.6093 0.1599
Se ×1 at 0.2467 0.2510 0.2237
Se ×1 at 0.7051 0.1500 0.0364
Se ×1 at 0.6901 0.1092 0.1560
Volume 127.6 Å³ per formula unit, formation energy -74 kcal/mol

### Na5In2Sn2SiP5O24
Space group P1 (No. 1), 117 atoms in the conventional cell
Cell: a = 8.834 Å, b = 8.857 Å, c = 21.959 Å, α = 90.14 °, β = 90.04 °, γ = 119.90 °
Na: neighbours 6 to 9 O at 2.30–3.04 Å
In: neighbours 6 O at 2.02–2.20 Å
Si: neighbours 4 O at 1.59–1.65 Å
Sn: neighbours 6 O at 1.95–2.12 Å
P: neighbours 4 O at 1.49–1.57 Å
O: neighbours 0 to 1 P at 1.49–1.57 Å, 0 to 1 In at 2.02–2.20 Å, 0 to 3 Na at 2.30–3.04 Å, 0 to 1 Sn at 1.95–2.12 Å, 0 to 1 Si at 1.59–1.65 Å
Volume 496.5 Å³ per formula unit, formation energy -2195 kcal/mol

### Be13Mo
Space group P1 (No. 1), 56 atoms in the conventional cell
Cell: a = 7.961 Å, b = 8.705 Å, c = 8.733 Å, α = 60.68 °, β = 71.98 °, γ = 69.73 °
Be ×1 at 0.7824 0.0126 0.0604
Be ×1 at 0.9565 0.8040 0.2633
Be ×1 at 0.0839 0.2542 0.7039
Be ×1 at 0.2426 0.0053 0.6892
Be ×1 at 0.0626 0.5242 0.4880
Be ×1 at 0.3447 0.2565 0.5102
Be ×1 at 0.2427 0.9508 0.1066
Be ×1 at 0.1672 0.7416 0.8664
Be ×1 at 0.6404 0.2240 0.8340
Be ×1 at 0.3509 0.4600 0.9095
Be ×1 at 0.1152 0.2448 0.9506
Be ×1 at 0.8128 0.3682 0.5896
Be ×1 at 0.4178 0.0124 0.4531
Be ×1 at 0.7017 0.9451 0.3428
Be ×1 at 0.2845 0.0196 0.2826
Be ×1 at 0.8958 0.5579 0.3129
Be ×1 at 0.1697 0.7827 0.3714
Be ×1 at 0.8602 0.2419 0.9229
Be ×1 at 0.9385 0.0435 0.7680
Be ×1 at 0.3748 0.8272 0.9180
Be ×1 at 0.9284 0.7722 0.0428
Be ×1 at 0.3377 0.0947 0.8232
Be ×1 at 0.5832 0.8731 0.2007
Be ×1 at 0.4021 0.1488 0.9938
Be ×1 at 0.3531 0.5265 0.4608
Be ×1 at 0.6879 0.7028 0.8122
Be ×1 at 0.0741 0.9756 0.9669
Be ×1 at 0.2168 0.2855 0.1340
Be ×1 at 0.5644 0.2707 0.5854
Be ×1 at 0.1894 0.6312 0.6674
Be ×1 at 0.6192 0.5688 0.3790
Be ×1 at 0.6407 0.1551 0.4060
Be ×1 at 0.8888 0.8090 0.5347
Be ×1 at 0.8298 0.0769 0.5618
Be ×1 at 0.4366 0.7112 0.1971
Be ×1 at 0.9995 0.4978 0.0807
Be ×1 at 0.6441 0.9361 0.8934
Be ×1 at 0.9228 0.7655 0.7977
Be ×1 at 0.2951 0.3583 0.7290
Be ×1 at 0.6517 0.4665 0.8260
Be ×1 at 0.4430 0.7287 0.7148
Be ×1 at 0.4115 0.7556 0.4543
Be ×1 at 0.5038 0.5602 0.0123
Be ×1 at 0.7742 0.4149 0.0423
Be ×1 at 0.8045 0.3478 0.3301
Be ×1 at 0.5341 0.4303 0.2731
Be ×1 at 0.1179 0.9207 0.5486
Be ×1 at 0.5032 0.4967 0.6480
Be ×1 at 0.7171 0.6438 0.0977
Be ×1 at 0.5424 0.9787 0.6610
Be ×1 at 0.7031 0.6648 0.5299
Be ×1 at 0.9294 0.5094 0.7506
Mo ×1 at 0.2155 0.5704 0.1933
Mo ×1 at 0.5371 0.2300 0.1443
Mo ×1 at 0.9550 0.1006 0.2421
Mo ×1 at 0.0980 0.2448 0.4218
Volume 121.9 Å³ per formula unit, formation energy 21 kcal/mol

### TlDySe2
Space group R-3m (No. 166), 12 atoms in the conventional cell
Cell: a = 4.150 Å, c = 22.884 Å
Dy ×3 at 0.6667 0.3333 0.3333
Tl ×3 at 0.3333 0.6667 0.1667
Se ×6 at 0.6667 0.3333 0.0685
Volume 113.8 Å³ per formula unit, formation energy -143 kcal/mol
Same arrangement of atoms: TlYS2, NaNbN2, NaCrSe2

### LaBi2C2O2
Space group P1 (No. 1), 7 atoms in the conventional cell
Cell: a = 3.874 Å, b = 4.058 Å, c = 8.484 Å, α = 86.68 °, β = 85.37 °, γ = 83.98 °
La ×1 at 0.8185 0.8347 0.0601
Bi ×1 at 0.8917 0.8778 0.6485
Bi ×1 at 0.2672 0.2947 0.3232
C ×1 at 0.2330 0.2370 0.9516
C ×1 at 0.4423 0.4577 0.9452
O ×1 at 0.9307 0.3930 0.5453
O ×1 at 0.4165 0.9051 0.5260
Volume 132.0 Å³ per formula unit, formation energy -56 kcal/mol

### Na6Mg4Ta2Si3S6O36
Space group P3c1 (No. 158), 114 atoms in the conventional cell
Cell: a = 8.717 Å, c = 21.959 Å
Na ×6 at 0.6591 0.0216 0.9118
Na ×2 at 0.6667 0.3333 0.4952
Na ×2 at 0.3333 0.6667 0.8271
Na ×2 at 0.0000 0.0000 0.1595
Mg ×2 at 0.6667 0.3333 0.3502
Mg ×2 at 0.6667 0.3333 0.6468
Mg ×2 at 0.3333 0.6667 0.6886
Mg ×2 at 0.0000 0.0000 0.0149
Ta ×2 at 0.3333 0.6667 0.9826
Ta ×2 at 0.0000 0.0000 0.3148
Si ×6 at 0.2921 0.0050 0.9193
S ×6 at 0.9625 0.3282 0.2487
S ×6 at 0.6270 0.6648 0.5886
O ×6 at 0.8733 0.3256 0.3051
O ×6 at 0.4599 0.3236 0.6952
O ×6 at 0.5309 0.6629 0.6426
O ×6 at 0.1309 0.6378 0.0340
O ×6 at 0.2208 0.0777 0.9704
O ×6 at 0.7951 0.9535 0.3575
O ×6 at 0.6514 0.1423 0.4038
O ×6 at 0.6579 0.5154 0.5863
O ×6 at 0.3385 0.4813 0.7493
O ×6 at 0.2786 0.8103 0.9312
O ×6 at 0.0458 0.8342 0.0822
O ×6 at 0.9770 0.1625 0.2475
Volume 722.5 Å³ per formula unit, formation energy -3135 kcal/mol
Same arrangement of atoms: Na6Zn4Nb2Si3S6O36

---

## Mixtures of solids and their lowest-energy products at 0 K

Cr2Se3 + Bi2Se3: no products of lower energy found

SnCl4 + SbCl5: no products of lower energy found

GeO2 + WO2: no products of lower energy found

2 Sb2S3 + 3 W -> 4 Sb + 3 WS2
Formation energies (kcal/mol): Sb2S3 -35; W 0; Sb 0; WS2 -62.
ΔE = 4×(0) + 3×(-62) − 2×(-35) − 3×(0) = -116 ± 10 kcal/mol

---

Cr2Se3 + MoSe2: no products of lower energy found
CdTe + Os: no products of lower energy found
PdS2 + 4 Rb -> Pd + 2 Rb2S   −607 ± 20 kJ/mol
2 PrI3 + 3 Ca -> 2 Pr + 3 CaI2   −422 ± 20 kJ/mol
TbBr3 + 3 K -> Tb + 3 KBr   −379 ± 13 kJ/mol
3 HfTe2 + 4 Sm -> Hf3Te2 + 4 SmTe   −957 ± 50 kJ/mol
AsI3 + GaI3: no products of lower energy found
AlCl3 + GeCl4: no products of lower energy found
Ce2Se3 + Pu -> 2 CeSe + PuSe   −121 ± 20 kJ/mol
CuF2 + 2 EuF2 -> Cu + 2 EuF3   −266 ± 17 kJ/mol

---

## Isostructural ZCrSe3, Z = La, Ce, Pr, Nd, Tb and Dy, Pnma (No. 62) (±0.7 kcal/mol per atom)

| compound | a (Å) | b (Å) | c (Å) | volume per formula unit (Å³) | Z–Se distance (Å) | formation energy from the elements (kcal/mol) |
| --- | --- | --- | --- | --- | --- | --- |
| LaCrSe3 | 8.106 | 3.969 | 13.734 | 110.5 | 3.09 | -179 |
| CeCrSe3 | 8.063 | 3.937 | 13.643 | 108.3 | 3.06 | -175 |
| PrCrSe3 | 8.026 | 3.928 | 13.582 | 107.1 | 3.05 | -173 |
| NdCrSe3 | 8.005 | 3.916 | 13.539 | 106.1 | 3.03 | -172 |
| TbCrSe3 | 7.956 | 3.869 | 13.368 | 102.9 | 2.97 | -165 |
| DyCrSe3 | 7.960 | 3.866 | 13.322 | 102.5 | 2.96 | -165 |

---

## Mixtures of solids and their lowest-energy products at 0 K

Cr2Se3 + 6 Na ⟶ 2 Cr + 3 Na2Se   -752 ± 40 kJ/mol
3 SbCl5 + 3 Pa ⟶ 2 Sb + 3 PaCl4 + SbCl3   -2197 ± 40 kJ/mol
NaF + K: no products of lower energy found
UCl6 + 2 Tb ⟶ U + 2 TbCl3   -933 ± 17 kJ/mol
3 ZrBr4 + 4 Ho ⟶ 3 Zr + 4 HoBr3   -1054 ± 40 kJ/mol
TmN + AcN: no products of lower energy found
AlBr3 + Pd: no products of lower energy found
Dy2S3 + Pd: no products of lower energy found
TaCl5 + Ag: no products of lower energy found
CoF2 + FeF3: no products of lower energy found

---

## Reactions of solids, 0 K

Cr2Se3 + Ce2Se3 -> 2 CeCrSe3   -34 ± 30 kJ/mol
P2O5 + 3 CoO -> Co3P2O8   -366 ± 20 kJ/mol
RbBr + PbBr2 -> RbPbBr3   -7 ± 4 kJ/mol
Ga2Se3 + 5 HgSe -> Hg5Ga2Se8   -12 ± 40 kJ/mol
FeCl3 + LiCl -> LiFeCl4   12 ± 4 kJ/mol
3 Gd2O3 + Y2O3 -> 2 Gd3YO6   46 ± 30 kJ/mol

---

## Relaxed crystal structures (±1.2 kcal/mol per atom)

MnCr2Se2S2
Space group F-43m (No. 216), 56 atoms in the conventional cell
Cell: a = 10.348 Å
Mn ×4 at 0.0000 0.0000 0.0000; neighbours 4 S at 2.46 Å
Mn ×4 at 0.2500 0.7500 0.2500; neighbours 4 Se at 2.45 Å
Cr ×16 at 0.3707 0.6293 0.6293; neighbours 3 S at 2.42 Å, 3 Se at 2.52 Å
Se ×16 at 0.1133 0.8867 0.3867; neighbours 1 Mn at 2.45 Å, 3 Cr at 2.52 Å
S ×16 at 0.1371 0.8629 0.8629; neighbours 3 Cr at 2.42 Å, 1 Mn at 2.46 Å
Volume 138.5 Å³ per formula unit, formation energy -146 kcal/mol

---

Sc2AuIn
Space group Pmm2 (No. 25), 4 atoms in the conventional cell
Cell: a = 3.431 Å, b = 4.787 Å, c = 4.937 Å
Sc ×1 at 0.5000 0.0000 0.8476; neighbours 4 Au at 2.90–3.11 Å, 4 In at 2.97 Å, 6 Sc at 3.22–3.67 Å
Sc ×1 at 0.5000 0.5000 0.4100; neighbours 4 In at 2.96–3.05 Å, 4 Au at 2.98 Å, 6 Sc at 3.22–3.67 Å
In ×1 at 0.0000 0.5000 0.9205; neighbours 8 Sc at 2.96–3.05 Å, 2 Au at 3.11 Å, 2 In at 3.43 Å
Au ×1 at 0.0000 0.0000 0.3220; neighbours 8 Sc at 2.90–3.11 Å, 2 In at 3.11 Å
Volume 81.1 Å³ per formula unit, formation energy -57 kcal/mol

---

PmCu2Sn
Space group Fm-3m (No. 225), 16 atoms in the conventional cell
Cell: a = 6.645 Å
Pm ×4 at 0.0000 0.0000 0.0000; neighbours 8 Cu at 2.88 Å, 6 Sn at 3.32 Å, 12 Pm at 4.70 Å
Cu ×8 at 0.2500 0.2500 0.2500; neighbours 4 Sn at 2.88 Å, 4 Pm at 2.88 Å
Sn ×4 at 0.5000 0.5000 0.5000; neighbours 8 Cu at 2.88 Å, 6 Pm at 3.32 Å
Volume 73.4 Å³ per formula unit, formation energy -44 kcal/mol
Same arrangement of atoms: Li2PrGa, PrAu2Pb, MgTbZn2

---

## Relaxed crystal structure (±3 kJ/mol per atom)

Cu3Cr4Se8
Space group Imm2 (No. 44), 30 atoms in the conventional cell
Cell: a = 7.410 Å, b = 7.419 Å, c = 10.453 Å
Cr ×4 at 0.7401 0.0000 0.2453; neighbours 6 Se at 2.50–2.54 Å
Cr ×4 at 0.5000 0.2586 0.4906; neighbours 6 Se at 2.49–2.74 Å
Cu ×2 at 0.0000 0.5000 0.3869; neighbours 4 Se at 2.35–2.51 Å, 1 Cu at 2.44 Å
Cu ×2 at 0.0000 0.5000 0.1539; neighbours 4 Se at 2.32–2.46 Å, 1 Cu at 2.44 Å
Cu ×2 at 0.0000 0.0000 0.6190; neighbours 4 Se at 2.39 Å
Se ×4 at 0.7677 0.0000 0.0069; neighbours 1 Cu at 2.35 Å, 3 Cr at 2.49 Å
Se ×4 at 0.0000 0.2203 0.2521; neighbours 2 Cu at 2.32–2.51 Å, 3 Cr at 2.53–2.74 Å
Se ×4 at 0.5000 0.2371 0.2522; neighbours 1 Cu at 2.40 Å, 3 Cr at 2.50 Å
Se ×4 at 0.2647 0.0000 0.4878; neighbours 2 Cu at 2.39–2.46 Å, 3 Cr at 2.54–2.59 Å
Volume 287.3 Å³ per formula unit, formation energy -845 kJ/mol

---

## Mixtures of solids and their lowest-energy products at 0 K

Cr2Se3 + Gd2Se3: no products of lower energy found
ThS2 + Tl2S: no products of lower energy found
HoBr3 + RhBr3: no products of lower energy found
PbCl4 + 2 MoCl4 -> 2 MoCl5 + PbCl2   -106 ± 10 kJ/mol

---

2 Cr2Se3 + 3 Zr -> 4 Cr + 3 ZrSe2
Formation energies (kJ/mol): Cr2Se3 -349.0; Zr 0.0; Cr 0.0; ZrSe2 -440.3.
ΔE = 4×(0.0) + 3×(-440.3) − 2×(-349.0) − 3×(0.0) ≈ -623 ± 50 kJ/mol

TbI3 + TmI3: no products of lower energy found